Relaxed crystal structures (computed, from a machine-learned potential, ±0.05 eV per atom)

CdCo2N2
Space group C2/m (No. 12), 10 atoms in the conventional cell
Cell: a = 5.416 Å, b = 3.126 Å, c = 7.771 Å, β = 104.67 °
Cd ×2; neighbours 6 Cd at 3.13 Å
Co ×4; neighbours 4 N at 1.84–2.02 Å, 3 Co at 2.45 Å
N ×4; neighbours 4 Co at 1.84–2.02 Å
Volume 63.6 Å³ per formula unit, formation energy 1.93 eV per formula unit

---

CdCo2O4
Space group Pmmn (No. 59), 28 atoms in the conventional cell
Cell: a = 5.610 Å, b = 10.715 Å, c = 4.861 Å
Cd ×2; neighbours 6 O at 2.21–2.38 Å
Cd ×2; neighbours 6 O at 2.21–2.36 Å
Co ×4; neighbours 6 O at 1.89–1.95 Å
Co ×4; neighbours 6 O at 1.89–1.93 Å
O ×8; neighbours 3 Co at 1.90–1.95 Å, 2 Cd at 2.36–2.38 Å
O ×4; neighbours 3 Co at 1.89 Å, 1 Cd at 2.21 Å
O ×4; neighbours 3 Co at 1.89 Å, 1 Cd at 2.21 Å
Volume 73.1 Å³ per formula unit, formation energy -9.15 eV per formula unit

---

Cd6Co5O15
Space group R32 (No. 155), 78 atoms in the conventional cell
Cell: a = 9.077 Å, c = 12.070 Å
Cd ×9; neighbours 6 O at 2.26–2.54 Å
Cd ×9; neighbours 6 O at 2.21–2.46 Å
Co ×3; neighbours 6 O at 1.87 Å, 2 Co at 2.41 Å
Co ×6; neighbours 6 O at 1.89–1.91 Å, 2 Co at 2.39–2.46 Å
Co ×6; neighbours 6 O at 1.86–1.88 Å, 2 Co at 2.39–2.41 Å
O ×9; neighbours 2 Co at 1.89 Å, 4 Cd at 2.46–2.54 Å
O ×18; neighbours 2 Co at 1.86 Å, 2 Cd at 2.21–2.26 Å
O ×18; neighbours 2 Co at 1.88–1.91 Å, 2 Cd at 2.28–2.38 Å
Volume 287.1 Å³ per formula unit, formation energy -28.79 eV per formula unit